## Relaxed crystal structures (calculated, ±0.05 eV/atom)

### MgYbIn2
Space group Fm-3m (No. 225), 16 atoms in the conventional cell
Cell: a = 7.294 Å
Yb ×4 at 0.0000 0.5000 0.5000; neighbours 8 In at 3.16 Å, 6 Mg at 3.65 Å
Mg ×4 at 0.5000 0.0000 0.0000; neighbours 8 In at 3.16 Å, 6 Yb at 3.65 Å
In ×8 at 0.2500 0.7500 0.7500; neighbours 4 Mg at 3.16 Å, 4 Yb at 3.16 Å
Volume 97.0 Å³ per formula unit, formation energy -0.367 eV/atom

---

### Mn3In
Space group R3m (No. 160), 156 atoms in the conventional cell
Cell: a = 13.340 Å, c = 16.214 Å
Mn ×3 at 0.0000 0.0000 0.8414; neighbours 9 Mn at 2.57–2.70 Å, 3 In at 2.80 Å
Mn ×9 at 0.7766 0.5532 0.3876; neighbours 8 Mn at 2.58–2.82 Å, 4 In at 2.78–2.80 Å
Mn ×3 at 0.0000 0.0000 0.5958; neighbours 9 Mn at 2.55–2.74 Å, 3 In at 2.87 Å
Mn ×9 at 0.9347 0.8694 0.4637; neighbours 9 Mn at 2.59–2.75 Å, 3 In at 2.85–2.87 Å
Mn ×9 at 0.2353 0.1177 0.6159; neighbours 9 Mn at 2.74–3.49 Å, 4 In at 2.99–3.03 Å
Mn ×9 at 0.7608 0.8804 0.3825; neighbours 9 Mn at 2.65–3.38 Å, 4 In at 2.86–3.02 Å
Mn ×9 at 0.0986 0.1973 0.2215; neighbours 8 Mn at 2.65–3.73 Å, 5 In at 2.77–2.86 Å
Mn ×9 at 0.2172 0.4344 0.4976; neighbours 9 Mn at 2.58–3.49 Å, 4 In at 2.78–3.00 Å
Mn ×18 at 0.2926 0.3537 0.6440; neighbours 10 Mn at 2.64–3.73 Å, 4 In at 2.83–2.99 Å
Mn ×3 at 0.0000 0.0000 0.3265; neighbours 9 Mn at 2.69–2.91 Å, 4 In at 2.74–3.28 Å
Mn ×9 at 0.1060 0.2121 0.5531; neighbours 9 Mn at 2.55–2.79 Å, 3 In at 2.75–2.77 Å
Mn ×9 at 0.5701 0.7850 0.7819; neighbours 8 Mn at 2.65–3.07 Å, 5 In at 2.74–3.10 Å
Mn ×9 at 0.4424 0.2212 0.2214; neighbours 9 Mn at 2.63–2.93 Å, 4 In at 2.74–3.20 Å
Mn ×9 at 0.2697 0.5393 0.6383; neighbours 11 Mn at 2.55–2.65 Å, 1 In at 2.88 Å
In ×9 at 0.0875 0.1751 0.7218; neighbours 11 Mn at 2.76–3.10 Å, 2 In at 3.50 Å
In ×9 at 0.8825 0.7649 0.3041; neighbours 11 Mn at 2.74–3.06 Å, 2 In at 3.54 Å
In ×18 at 0.9787 0.6803 0.4802; neighbours 11 Mn at 2.74–3.20 Å, 1 In at 3.54 Å
In ×3 at 0.0000 0.0000 0.1241; neighbours 13 Mn at 2.74–3.28 Å
Volume 64.1 Å³ per formula unit, formation energy 0.057 eV/atom

---

### Mn3InN3
Space group Cmcm (No. 63), 28 atoms in the conventional cell
Cell: a = 7.441 Å, b = 12.838 Å, c = 3.988 Å
Mn ×4 at 0.5000 0.8586 0.7500; neighbours 4 N at 2.00–2.03 Å
Mn ×8 at 0.7543 0.5775 0.7500; neighbours 4 N at 2.00–2.10 Å, 2 Mn at 2.82 Å
In ×4 at 0.5000 0.6765 0.2500; neighbours 3 N at 2.16 Å
N ×4 at 0.5000 0.8446 0.2500; neighbours 4 Mn at 2.00–2.08 Å, 1 In at 2.16 Å
N ×8 at 0.7446 0.5861 0.2500; neighbours 4 Mn at 2.00–2.10 Å, 1 In at 2.16 Å
Volume 95.2 Å³ per formula unit, formation energy -0.094 eV/atom

---

### Mn3In8N9
Space group P2_1/c (No. 14), 80 atoms in the conventional cell
Cell: a = 7.070 Å, b = 11.467 Å, c = 17.812 Å, β = 111.66 °
Mn ×4 at 0.9799 0.8908 0.2268; neighbours 3 N at 2.02–2.06 Å
Mn ×4 at 0.6847 0.1511 0.4332; neighbours 3 N at 1.94–1.98 Å
Mn ×4 at 0.6697 0.7260 0.4022; neighbours 3 N at 1.66–1.82 Å
In ×4 at 0.3061 0.0412 0.9549; neighbours 1 N at 2.19 Å, 2 In at 2.78–2.80 Å
In ×4 at 0.3970 0.9124 0.4156; neighbours 5 N at 2.16–2.40 Å
In ×4 at 0.2877 0.1339 0.2850; neighbours 5 N at 2.12–2.65 Å
In ×4 at 0.2542 0.6473 0.2535; neighbours 4 N at 2.11–2.19 Å
In ×4 at 0.8742 0.6688 0.0746; neighbours 3 N at 2.13–2.17 Å
In ×4 at 0.4715 0.8842 0.2234; neighbours 3 N at 2.10 Å
In ×4 at 0.8725 0.9425 0.3943; neighbours 3 N at 2.14–2.95 Å
In ×4 at 0.0836 0.6645 0.4425; neighbours 3 N at 2.20–2.32 Å, 1 In at 2.80 Å
N ×4 at 0.4172 0.7146 0.3751; neighbours 1 Mn at 1.67 Å, 2 In at 2.19–2.40 Å
N ×4 at 0.9602 0.7192 0.1981; neighbours 1 Mn at 2.02 Å, 3 In at 2.11–2.13 Å
N ×4 at 0.8417 0.8210 0.0015; neighbours 1 Mn at 1.82 Å, 3 In at 2.14–2.32 Å
N ×4 at 0.4264 0.1019 0.4432; neighbours 1 Mn at 1.98 Å, 4 In at 2.17–2.65 Å
N ×4 at 0.2756 0.9490 0.2788; neighbours 1 Mn at 2.06 Å, 3 In at 2.11–2.30 Å
N ×4 at 0.7881 0.6987 0.3389; neighbours 1 Mn at 1.66 Å, 3 In at 2.20–2.95 Å
N ×4 at 0.4131 0.7129 0.1781; neighbours 1 Mn at 1.97 Å, 3 In at 2.11–2.18 Å
N ×4 at 0.1541 0.8516 0.4521; neighbours 1 Mn at 1.94 Å, 3 In at 2.14–2.20 Å
N ×4 at 0.7600 0.9630 0.2605; neighbours 1 Mn at 2.04 Å, 3 In at 2.10–2.23 Å
Volume 335.6 Å³ per formula unit, formation energy 0.252 eV/atom